## Relaxed crystal structures (calculated, from a machine-learned potential, ±3 kJ/mol per atom)

MgBi3P3O13
Space group P1 (No. 1), 40 atoms in the conventional cell
Cell: a = 6.835 Å, b = 7.149 Å, c = 11.635 Å, α = 90.26 °, β = 103.05 °, γ = 90.65 °
Mg ×1 at 0.3583 0.8195 0.8395; neighbours 5 O at 1.92–2.32 Å
Mg ×1 at 0.6373 0.3240 0.1604; neighbours 5 O at 1.92–2.33 Å
Bi ×1 at 0.8165 0.2627 0.7303; neighbours 6 O at 2.08–2.84 Å
Bi ×1 at 0.1749 0.7719 0.2685; neighbours 6 O at 2.07–2.85 Å
Bi ×1 at 0.2622 0.2416 0.5106; neighbours 5 O at 2.09–2.69 Å
Bi ×1 at 0.1315 0.5258 0.9900; neighbours 6 O at 2.07–2.64 Å
Bi ×1 at 0.7293 0.7393 0.4865; neighbours 5 O at 2.11–2.71 Å
Bi ×1 at 0.8633 0.0269 0.0099; neighbours 6 O at 2.07–2.70 Å
P ×1 at 0.7452 0.2167 0.4424; neighbours 4 O at 1.49–1.55 Å
P ×1 at 0.2619 0.7146 0.5579; neighbours 4 O at 1.49–1.56 Å
P ×1 at 0.1832 0.2479 0.2350; neighbours 4 O at 1.52–1.55 Å
P ×1 at 0.8162 0.7390 0.7627; neighbours 4 O at 1.52–1.56 Å
P ×1 at 0.5769 0.7525 0.1299; neighbours 4 O at 1.52–1.57 Å
P ×1 at 0.4194 0.2490 0.8728; neighbours 4 O at 1.51–1.57 Å
O ×1 at 0.4700 0.7426 0.2354; neighbours 1 P at 1.57 Å, 1 Bi at 2.15 Å
O ×1 at 0.3223 0.5090 0.5847; neighbours 1 P at 1.55 Å, 1 Bi at 2.09 Å
O ×1 at 0.1962 0.3895 0.3381; neighbours 1 P at 1.55 Å, 2 Bi at 2.23–2.85 Å
O ×1 at 0.7201 0.5896 0.1441; neighbours 1 P at 1.52 Å, 1 Mg at 2.00 Å
O ×1 at 0.3970 0.8020 0.4805; neighbours 1 P at 1.56 Å, 2 Bi at 2.31–2.59 Å
O ×1 at 0.0796 0.8398 0.0917; neighbours 3 Bi at 2.07–2.60 Å
O ×1 at 0.5944 0.2473 0.5214; neighbours 1 P at 1.54 Å, 2 Bi at 2.25–2.56 Å
O ×1 at 0.2780 0.0823 0.8625; neighbours 1 P at 1.51 Å, 1 Mg at 2.00 Å
O ×1 at 0.9428 0.2935 0.5214; neighbours 1 P at 1.55 Å, 2 Bi at 2.25–2.77 Å
O ×1 at 0.0501 0.7245 0.4784; neighbours 1 P at 1.53 Å, 2 Bi at 2.22–2.78 Å
O ×1 at 0.2386 0.0638 0.3039; neighbours 1 P at 1.55 Å, 2 Bi at 2.15–2.69 Å
O ×1 at 0.9177 0.3312 0.9080; neighbours 3 Bi at 2.07–2.55 Å
O ×1 at 0.7642 0.5534 0.6927; neighbours 1 P at 1.55 Å, 2 Bi at 2.14–2.71 Å
O ×1 at 0.4251 0.7440 0.0108; neighbours 1 P at 1.53 Å, 1 Mg at 2.02 Å, 1 Bi at 2.50 Å
O ×1 at 0.8087 0.8804 0.6607; neighbours 1 P at 1.56 Å, 2 Bi at 2.21–2.84 Å
O ×1 at 0.3020 0.4356 0.8610; neighbours 1 P at 1.56 Å, 1 Bi at 2.20 Å
O ×1 at 0.2821 0.8226 0.6701; neighbours 1 P at 1.49 Å, 1 Mg at 1.92 Å
O ×1 at 0.6895 0.3223 0.3297; neighbours 1 P at 1.49 Å, 1 Mg at 1.92 Å
O ×1 at 0.3231 0.3004 0.1557; neighbours 1 P at 1.52 Å, 1 Mg at 2.14 Å, 1 Bi at 2.64 Å
O ×1 at 0.5227 0.2362 0.7659; neighbours 1 P at 1.57 Å, 1 Bi at 2.15 Å
O ×1 at 0.0316 0.7328 0.8418; neighbours 1 P at 1.55 Å, 1 Bi at 2.27 Å, 1 Mg at 2.32 Å
O ×1 at 0.9650 0.2376 0.1590; neighbours 1 P at 1.55 Å, 1 Bi at 2.27 Å, 1 Mg at 2.33 Å
O ×1 at 0.6706 0.7910 0.8382; neighbours 1 P at 1.52 Å, 1 Mg at 2.15 Å, 1 Bi at 2.70 Å
O ×1 at 0.6930 0.9419 0.1405; neighbours 1 P at 1.55 Å, 1 Bi at 2.20 Å
O ×1 at 0.7644 0.0062 0.4170; neighbours 1 P at 1.55 Å, 1 Bi at 2.11 Å
O ×1 at 0.5751 0.2491 0.9903; neighbours 1 P at 1.53 Å, 1 Mg at 2.00 Å, 1 Bi at 2.52 Å
Volume 276.9 Å³ per formula unit, formation energy -4131 kJ/mol

ZnCrF5
Space group C2/c (No. 15), 28 atoms in the conventional cell
Cell: a = 8.327 Å, b = 6.151 Å, c = 7.307 Å, β = 115.86 °
Zn ×4 at 0.5000 0.0199 0.2500; neighbours 4 F at 1.91–2.01 Å
Cr ×4 at 0.5000 0.5000 0.0000; neighbours 6 F at 1.88–1.92 Å
F ×4 at 0.5000 0.5963 0.7500; neighbours 2 Cr at 1.92 Å
F ×8 at 0.2471 0.9489 0.6359; neighbours 1 Cr at 1.88 Å, 1 Zn at 1.91 Å
F ×8 at 0.5296 0.2008 0.9651; neighbours 1 Cr at 1.89 Å, 1 Zn at 2.01 Å
Volume 84.2 Å³ per formula unit, formation energy -1891 kJ/mol